## Relaxed crystal structure (computed, machine-learned potential, ±1.2 kcal/mol per atom)

H2BN3S3F4
Space group P-1 (No. 2), 26 atoms in the conventional cell
Cell: a = 5.262 Å, b = 7.367 Å, c = 9.208 Å, α = 85.74 °, β = 83.88 °, γ = 83.07 °
B ×2 at 0.0600 0.2761 0.2507; neighbours 4 F at 1.38–1.41 Å
H ×2 at 0.2553 0.9266 0.0708; neighbours 1 N at 1.02 Å
H ×2 at 0.6955 0.2465 0.0553; neighbours 1 N at 1.02 Å
S ×2 at 0.3411 0.6580 0.3518; neighbours 1 N at 1.63 Å, 1 S at 2.17 Å
S ×2 at 0.3191 0.0874 0.6729; neighbours 2 N at 1.56–1.58 Å
S ×2 at 0.5406 0.6813 0.1337; neighbours 2 N at 1.59–1.64 Å, 1 S at 2.17 Å
N ×2 at 0.3536 0.8087 0.0345; neighbours 2 H at 1.02 Å, 1 S at 1.59 Å
N ×2 at 0.5471 0.1725 0.5822; neighbours 2 S at 1.56–1.63 Å
N ×2 at 0.2532 0.1886 0.8204; neighbours 2 S at 1.58–1.64 Å
F ×2 at 0.8014 0.3140 0.2218; neighbours 1 B at 1.41 Å
F ×2 at 0.1499 0.0984 0.2070; neighbours 1 B at 1.41 Å
F ×2 at 0.2040 0.4022 0.1687; neighbours 1 B at 1.40 Å
F ×2 at 0.0794 0.2848 0.3980; neighbours 1 B at 1.38 Å
Volume 175.8 Å³ per formula unit, formation energy -306 kcal/mol